# Lowest-energy products of mixtures of solids, 0 K (computed)

MnBr2 + BiBr3: no products of lower energy found
SiCl4 + GeCl4: no products of lower energy found
DyBr3 + Tl: no products of lower energy found
3 WBr4 + 4 Pr ⟶ 3 W + 4 PrBr3   -2642 ± 40 kJ/mol

---

Al2O3 + Zn: no products of lower energy found
SmN + Zr3N4: no products of lower energy found
3 IrF4 + 3 Ru ⟶ 2 Ir + IrF3 + 3 RuF3   -4.60 ± 0.4 eV
HoF3 + Ir: no products of lower energy found

---

GeCl4 + BCl3: no products of lower energy found
YCl3 + TlCl: no products of lower energy found
As2O3 + 2 Er ⟶ 2 As + Er2O3   -1234 ± 13 kJ/mol

---

3 GeS + H2S -> Ge + H2 + 2 GeS2
Formation energies (kJ/mol): GeS -58.9; H2S -55.3; Ge 0.0; H2 0.0; GeS2 -127.6.
ΔE = 1×(0.0) + 1×(0.0) + 2×(-127.6) − 3×(-58.9) − 1×(-55.3) ≈ -23 ± 50 kJ/mol

ScF3 + 3 Na -> Sc + 3 NaF
Formation energies (kJ/mol): ScF3 -1652.7; Na 0.0; Sc 0.0; NaF -576.3.
ΔE = 1×(0.0) + 3×(-576.3) − 1×(-1652.7) − 3×(0.0) ≈ -76 ± 13 kJ/mol

PuTe2 + 4 Li -> Pu + 2 Li2Te
Formation energies (kJ/mol): PuTe2 -371.1; Li 0.0; Pu 0.0; Li2Te -347.7.
ΔE = 1×(0.0) + 2×(-347.7) − 1×(-371.1) − 4×(0.0) ≈ -324 ± 30 kJ/mol

Ce2O3 + Os: no products of lower energy found

---

ZrF4 + Nb: no products of lower energy found
BaO + Pm2O3: no products of lower energy found
Tc2O7 + PdO: no products of lower energy found

---

YF3 + Ce: no products of lower energy found
DyF3 + Ru: no products of lower energy found
Tm2O3 + Ru: no products of lower energy found